## Crystal structures (computed, machine-learned potential, ±0.7 kcal/mol per atom)

### Li4Co2MnO7
Space group C2 (No. 5), 56 atoms in the conventional cell
Cell: a = 4.856 Å, b = 19.684 Å, c = 4.948 Å, β = 108.71 °
Li ×2 at 0.0000 0.9260 0.0000
Li ×2 at 0.5000 0.8627 0.0000
Li ×2 at 0.0000 0.7920 0.0000
Li ×2 at 0.5000 0.7160 0.0000
Li ×2 at 0.0000 0.6395 0.0000
Li ×2 at 0.5000 0.5683 0.0000
Li ×2 at 0.5000 0.9950 0.0000
Li ×2 at 0.5000 0.9269 0.5000
Mn ×2 at 0.0000 0.9976 0.5000
Mn ×2 at 0.0000 0.7149 0.5000
Co ×2 at 0.0000 0.8581 0.5000
Co ×2 at 0.5000 0.7869 0.5000
Co ×2 at 0.5000 0.6425 0.5000
Co ×2 at 0.0000 0.5709 0.5000
O ×4 at 0.2498 0.5050 0.7246
O ×4 at 0.2194 0.9298 0.7298
O ×4 at 0.7459 0.8527 0.7253
O ×4 at 0.2385 0.7846 0.7195
O ×4 at 0.7441 0.7128 0.7209
O ×4 at 0.2409 0.6445 0.7208
O ×4 at 0.7406 0.5721 0.7191
Volume 112.0 Å³ per formula unit, formation energy -622 kcal/mol

### Ag2InGaS4
Space group I-4 (No. 82), 16 atoms in the conventional cell
Cell: a = 5.794 Å, c = 10.765 Å
In ×2 at 0.5000 0.0000 0.7500
Ga ×2 at 0.5000 0.5000 0.5000
Ag ×2 at 0.0000 0.0000 0.5000
Ag ×2 at 0.0000 0.5000 0.7500
S ×8 at 0.7359 0.2763 0.3811
Volume 180.7 Å³ per formula unit, formation energy -113 kcal/mol

### LiCuPO4
Space group C2/m (No. 12), 28 atoms in the conventional cell
Cell: a = 7.647 Å, b = 6.054 Å, c = 8.547 Å, β = 116.01 °
Li ×4 at 0.1691 0.5000 0.1499
Cu ×4 at 0.7500 0.7500 0.5000
P ×4 at 0.6275 0.0000 0.7467
O ×4 at 0.9050 0.5000 0.6092
O ×8 at 0.7846 0.2892 0.2917
O ×4 at 0.6313 0.0000 0.9219
Volume 88.9 Å³ per formula unit, formation energy -341 kcal/mol